Relaxed crystal structure (computed, machine-learned potential, ±0.03 eV per atom)

### LaVO4
Space group I4_1/amd (No. 141), 24 atoms in the conventional cell, origin choice 2
Cell: a = 7.446 Å, c = 6.519 Å
La ×4 at 0.5000 0.7500 0.3750
V ×4 at 0.5000 0.2500 0.1250
O ×16 at 0.5000 0.9272 0.7075
Volume 90.4 Å³ per formula unit, formation energy -19.17 eV per formula unit